Mixtures of solids and their lowest-energy products at 0 K (calculated)

Pr2Se3 + Tm2Se3: no products of lower energy found
3 GeBr4 + 4 Ga ⟶ 3 Ge + 4 GaBr3   -458 ± 40 kJ/mol
CdS + MoS2: no products of lower energy found
AsBr3 + IrBr3: no products of lower energy found


PrE2Si2 in I4/mmm (No. 139): E = Ni, Pd and Pt (±1.2 kcal/mol per atom)

PrNi2Si2: a 4.032 Å; c 9.615 Å; energy of formation −95 kcal/mol. PrPd2Si2: a 4.187 Å; c 9.924 Å; energy of formation −113 kcal/mol. PrPt2Si2: a 4.179 Å; c 9.974 Å; energy of formation −120 kcal/mol.


PrA2Si2 in I4/mmm (No. 139): A = Fe, Ru and Os (±0.05 eV per atom)

- PrFe2Si2: a 4.016 Å, c 9.778 Å, volume per formula unit 78.8 Å³, formation energy from the elements -3.02 eV per formula unit
- PrRu2Si2: a 4.195 Å, c 9.670 Å, volume per formula unit 85.1 Å³, formation energy from the elements -4.46 eV per formula unit
- PrOs2Si2: a 4.176 Å, c 9.818 Å, volume per formula unit 85.6 Å³, formation energy from the elements -3.46 eV per formula unit


Crystal structures of Pr3Sm (±7 meV/atom)

a) I4/mmm, 132.6 Å³ per formula unit, relative energy 0 meV/atom; a = 5.102 Å, c = 10.184 Å
   Pr (0.500, 0.000, 0.750): 4 Sm at 3.60 Å, 8 Pr at 3.60 Å
   Pr (0.000, 0.000, 0.500): 8 Pr at 3.60 Å, 4 Sm at 3.61 Å
   Sm (0.000, 0.000, 0.000): 12 Pr at 3.60 Å

b) Pm-3m, 132.4 Å³ per formula unit, relative energy 0 meV/atom; a = 5.097 Å
   Pr (0.000, 0.500, 0.500): 8 Pr at 3.60 Å, 4 Sm at 3.60 Å
   Sm (0.000, 0.000, 0.000): 12 Pr at 3.60 Å